Relaxed crystal structure (calculated, from a machine-learned potential, ±0.7 kcal/mol per atom)

### Li3FeO3
Space group P4_2/mnm (No. 136), 28 atoms in the conventional cell
Cell: a = 8.683 Å, c = 3.565 Å
Li ×8 at 0.6018 0.8595 0.5000
Li ×4 at 0.6675 0.6675 0.0000
Fe ×4 at 0.6159 0.3841 0.5000
O ×4 at 0.6020 0.6020 0.5000
O ×8 at 0.6118 0.1773 0.5000
Volume 67.2 Å³ per formula unit, formation energy -316 kcal/mol
Same arrangement of atoms: Li3CuO3, Li3MnO3, Li3CoO3, Li3AuO3